Relaxed crystal structure (computed, ±5 kJ/mol per atom)

Mg3Bi
Space group I4/mmm (No. 139), 8 atoms in the conventional cell
Cell: a = 4.451 Å, c = 9.653 Å
Mg ×2 at 0.5000 0.5000 0.0000; neighbours 4 Bi at 3.15 Å, 8 Mg at 3.28 Å
Mg ×4 at 0.5000 0.0000 0.2500; neighbours 8 Mg at 3.15–3.28 Å, 4 Bi at 3.28 Å
Bi ×2 at 0.0000 0.0000 0.0000; neighbours 12 Mg at 3.15–3.28 Å
Volume 95.6 Å³ per formula unit, formation energy −39 kJ/mol
Same arrangement of atoms: TcPt3, KNd3, RhHg3, K3Ba